Relaxed crystal structures (calculated, ±0.05 eV/atom)

### Pr3Cr
Space group Fm-3m (No. 225), 16 atoms in the conventional cell
Cell: a = 7.654 Å
Pr ×8 at 0.2500 0.7500 0.2500; neighbours 10 Pr at 3.31–3.83 Å, 4 Cr at 3.31 Å
Pr ×4 at 0.5000 0.0000 0.5000; neighbours 8 Pr at 3.31 Å, 6 Cr at 3.83 Å
Cr ×4 at 0.5000 0.5000 0.5000; neighbours 14 Pr at 3.31–3.83 Å
Volume 112.1 Å³ per formula unit, formation energy 0.335 eV/atom
Same arrangement of atoms: WCu3, Re3Pb, Sr3Eu, Tc3Te

### Pr4CrS7
Space group P2_1 (No. 4), 24 atoms in the conventional cell
Cell: a = 10.032 Å, b = 6.577 Å, c = 10.072 Å, β = 119.27 °
Pr ×2 at 0.0014 0.0584 0.5010; neighbours 6 S at 2.75–2.80 Å
Pr ×2 at 0.6003 0.2296 0.3504; neighbours 7 S at 2.72–3.24 Å
Pr ×2 at 0.1480 0.2276 0.2455; neighbours 7 S at 2.73–3.33 Å
Pr ×2 at 0.2522 0.2351 0.8993; neighbours 7 S at 2.75–3.32 Å
Cr ×2 at 0.3292 0.6520 0.1726; neighbours 4 S at 2.37–2.42 Å
S ×2 at 0.7465 0.8142 0.3903; neighbours 5 Pr at 2.75–3.33 Å
S ×2 at 0.1126 0.8123 0.3550; neighbours 5 Pr at 2.76–3.32 Å
S ×2 at 0.1461 0.8131 0.7535; neighbours 5 Pr at 2.75–3.24 Å
S ×2 at 0.4855 0.4921 0.0875; neighbours 1 Cr at 2.37 Å, 3 Pr at 2.75–3.03 Å
S ×2 at 0.4183 0.4769 0.4088; neighbours 1 Cr at 2.39 Å, 3 Pr at 2.72–3.02 Å
S ×2 at 0.0905 0.4814 0.0092; neighbours 1 Cr at 2.42 Å, 3 Pr at 2.73–2.99 Å
S ×2 at 0.3354 0.0174 0.1627; neighbours 1 Cr at 2.41 Å, 3 Pr at 2.76 Å
Volume 289.8 Å³ per formula unit, formation energy −1.910 eV/atom

### Pr2CrS4
Space group P-1 (No. 2), 7 atoms in the conventional cell
Cell: a = 4.217 Å, b = 5.961 Å, c = 6.939 Å, α = 66.51 °, β = 80.48 °, γ = 84.18 °
Pr ×2 at 0.2512 0.6659 0.6903; neighbours 7 S at 2.79–3.05 Å
Cr ×1 at 0.0000 0.0000 0.0000; neighbours 4 S at 2.36–2.47 Å
S ×2 at 0.1875 0.2077 0.6178; neighbours 1 Cr at 2.47 Å, 4 Pr at 2.85–3.05 Å
S ×2 at 0.3156 0.2595 0.0658; neighbours 1 Cr at 2.36 Å, 3 Pr at 2.79–2.86 Å
Volume 157.6 Å³ per formula unit, formation energy −1.878 eV/atom

### PrCrSb3
Space group Pbcm (No. 57), 20 atoms in the conventional cell
Cell: a = 12.980 Å, b = 6.141 Å, c = 6.060 Å
Pr ×4 at 0.1903 0.0036 0.2500; neighbours 9 Sb at 3.24–3.30 Å, 2 Cr at 3.56 Å, 4 Pr at 4.28–4.35 Å
Cr ×4 at 0.5925 0.2500 0.0000; neighbours 6 Sb at 2.69–2.74 Å, 2 Cr at 3.03 Å, 2 Pr at 3.56 Å
Sb ×4 at 0.9985 0.2500 0.0000; neighbours 4 Sb at 3.03–3.07 Å, 4 Pr at 3.27 Å
Sb ×4 at 0.4348 0.1089 0.2500; neighbours 4 Cr at 2.69 Å, 1 Sb at 3.14 Å, 1 Pr at 3.24 Å
Sb ×4 at 0.2782 0.4989 0.2500; neighbours 2 Cr at 2.74 Å, 1 Sb at 3.14 Å, 4 Pr at 3.24–3.30 Å
Volume 120.8 Å³ per formula unit, formation energy −0.615 eV/atom

### Pr2CrSe4
Space group P-1 (No. 2), 7 atoms in the conventional cell
Cell: a = 4.322 Å, b = 6.203 Å, c = 7.281 Å, α = 67.46 °, β = 78.64 °, γ = 82.63 °
Pr ×2 at 0.7506 0.3320 0.3078; neighbours 7 Se at 2.91–3.17 Å
Cr ×1 at 0.0000 0.0000 0.0000; neighbours 6 Se at 2.48–3.14 Å
Se ×2 at 0.6650 0.7410 0.9443; neighbours 2 Cr at 2.48–3.14 Å, 3 Pr at 2.91–2.99 Å
Se ×2 at 0.8233 0.7920 0.3831; neighbours 1 Cr at 2.59 Å, 4 Pr at 2.96–3.17 Å
Volume 176.4 Å³ per formula unit, formation energy −1.679 eV/atom

### CrPt3
Space group Pm-3m (No. 221), 4 atoms in the conventional cell
Cell: a = 3.865 Å
Cr ×1 at 0.5000 0.5000 0.5000; neighbours 12 Pt at 2.73 Å
Pt ×3 at 0.5000 0.0000 0.0000; neighbours 4 Cr at 2.73 Å, 8 Pt at 2.73 Å
Volume 57.8 Å³ per formula unit, formation energy −0.269 eV/atom
Same arrangement of atoms: MgGa3, Pu3Sn, CoZn3, Ni3In

### CrPt4
Space group R-3m (No. 166), 15 atoms in the conventional cell
Cell: a = 2.739 Å, c = 33.468 Å
Cr ×3 at 0.3333 0.6667 0.6667; neighbours 6 Pt at 2.61 Å, 6 Cr at 2.74 Å
Pt ×6 at 0.0000 0.0000 0.3955; neighbours 3 Cr at 2.61 Å, 9 Pt at 2.74–2.82 Å
Pt ×6 at 0.3333 0.6667 0.4655; neighbours 12 Pt at 2.74–2.82 Å
Volume 72.5 Å³ per formula unit, formation energy −0.119 eV/atom
Same arrangement of atoms: RuNi4, MgAg4, CuAu4, Pt4Hg

### Cr3Pt
Space group Pm-3n (No. 223), 8 atoms in the conventional cell
Cell: a = 4.717 Å
Cr ×6 at 0.2500 0.0000 0.5000; neighbours 10 Cr at 2.36–2.89 Å, 4 Pt at 2.64 Å
Pt ×2 at 0.0000 0.0000 0.0000; neighbours 12 Cr at 2.64 Å
Volume 52.5 Å³ per formula unit, formation energy −0.105 eV/atom
Same arrangement of atoms: Mo3Os, Nb3Sn, Cr3Si, Nb3Ga